Crystal structures (calculated, from a machine-learned potential, ±0.05 eV/atom)

### MgGa2
Space group C2/m (No. 12), 12 atoms in the conventional cell
Cell: a = 10.605 Å, b = 3.228 Å, c = 7.094 Å, β = 111.46 °
Mg ×4 at 0.3298 0.5000 0.8713
Ga ×4 at 0.1459 0.0000 0.5291
Ga ×4 at 0.0389 0.5000 0.7728
Volume 56.5 Å³ per formula unit, formation energy -0.059 eV/atom

---

### Rb2Nb3Br9
Space group C2/m (No. 12), 56 atoms in the conventional cell
Cell: a = 11.195 Å, b = 16.607 Å, c = 10.164 Å, β = 118.00 °
Rb ×8 at 0.4046 0.3456 0.1745
Nb ×4 at 0.6008 0.0000 0.3698
Nb ×8 at 0.3682 0.0891 0.3624
Br ×4 at 0.5000 0.2177 0.5000
Br ×8 at 0.6926 0.7087 0.1800
Br ×8 at 0.2185 0.1101 0.4923
Br ×4 at 0.7353 0.0000 0.2018
Br ×4 at 0.8248 0.0000 0.8365
Br ×8 at 0.4617 0.1086 0.1752
Volume 417.1 Å³ per formula unit, formation energy -1.332 eV/atom

---

### MgIrZn2
Space group Fm-3m (No. 225), 16 atoms in the conventional cell
Cell: a = 6.139 Å
Mg ×4 at 0.5000 0.5000 0.5000
Zn ×8 at 0.7500 0.7500 0.7500
Ir ×4 at 0.0000 0.0000 0.0000
Volume 57.8 Å³ per formula unit, formation energy -0.262 eV/atom

---

### Pd2Nd2O5
Space group P4_2/m (No. 84), 18 atoms in the conventional cell
Cell: a = 6.519 Å, c = 5.535 Å
Nd ×4 at 0.1072 0.2622 0.0000
Pd ×4 at 0.5967 0.3031 0.0000
O ×8 at 0.4021 0.1945 0.2588
O ×2 at 0.0000 0.0000 0.2500
Volume 117.6 Å³ per formula unit, formation energy -2.423 eV/atom

### Pr3Pd20Si6
Space group Fm-3m (No. 225), 116 atoms in the conventional cell
Cell: a = 12.207 Å
Pr ×8 at 0.2500 0.2500 0.2500
Pr ×4 at 0.0000 0.0000 0.0000
Si ×24 at 0.7675 0.5000 0.0000
Pd ×32 at 0.8850 0.3850 0.8850
Pd ×48 at 0.0000 0.1736 0.1736
Volume 454.7 Å³ per formula unit, formation energy -0.840 eV/atom

### GdDyNi2
Space group Pm (No. 6), 12 atoms in the conventional cell
Cell: a = 5.451 Å, b = 4.186 Å, c = 10.608 Å, β = 97.12 °
Gd ×1 at 0.4158 0.0000 0.2111
Gd ×1 at 0.7406 0.5000 0.4544
Gd ×1 at 0.2578 0.0000 0.5481
Dy ×1 at 0.8940 0.5000 0.1178
Dy ×1 at 0.1075 0.0000 0.8804
Dy ×1 at 0.5863 0.5000 0.7888
Ni ×1 at 0.3783 0.5000 0.0214
Ni ×1 at 0.6246 0.0000 0.9743
Ni ×1 at 0.2067 0.5000 0.3557
Ni ×1 at 0.7886 0.0000 0.6466
Ni ×1 at 0.0551 0.5000 0.6946
Ni ×1 at 0.9448 0.0000 0.3068
Volume 80.1 Å³ per formula unit, formation energy -0.401 eV/atom

### TlCrMo2O8
Space group Pnma (No. 62), 48 atoms in the conventional cell
Cell: a = 14.615 Å, b = 5.639 Å, c = 8.713 Å
Tl ×4 at 0.8806 0.7500 0.5608
Cr ×4 at 0.1180 0.7500 0.8112
Mo ×4 at 0.4687 0.2500 0.7044
Mo ×4 at 0.7811 0.7500 0.9988
O ×8 at 0.2048 0.9870 0.8889
O ×8 at 0.4667 0.0034 0.2356
O ×4 at 0.3221 0.2500 0.1103
O ×4 at 0.3687 0.7500 0.6319
O ×4 at 0.5526 0.7500 0.4941
O ×4 at 0.1327 0.7500 0.3058
Volume 179.5 Å³ per formula unit, formation energy -1.938 eV/atom